# ZCuCd in P-62m (No. 189): Z = Ce, Pr, Sm and Dy (calculated, ±1.2 kcal/mol per atom)

compound: CeCuCd, PrCuCd, SmCuCd, DyCuCd
a (Å): 7.550, 7.511, 7.443, 7.393
c (Å): 4.077, 4.047, 3.997, 3.882
volume per formula unit (Å³): 67.1, 65.9, 63.9, 61.2
Z–Cu distance (Å): 3.05, 3.03, 3.01, 2.96
formation energy (kcal/mol): -19, -21, -21, -22

---

# QCuGe2 in Cmcm (No. 63): Q = La, Ce, Pr and Nd (±0.05 eV/atom)

- LaCuGe2: a 4.327 Å, b 17.312 Å, c 4.201 Å, volume per formula unit 78.7 Å³, Q–Ge distance 3.22 Å, formation energy -0.694 eV/atom
- CeCuGe2: a 4.273 Å, b 17.138 Å, c 4.175 Å, volume per formula unit 76.4 Å³, Q–Ge distance 3.19 Å, formation energy -0.685 eV/atom
- PrCuGe2: a 4.242 Å, b 17.214 Å, c 4.157 Å, volume per formula unit 75.9 Å³, Q–Ge distance 3.17 Å, formation energy -0.687 eV/atom
- NdCuGe2: a 4.220 Å, b 17.200 Å, c 4.143 Å, volume per formula unit 75.2 Å³, Q–Ge distance 3.16 Å, formation energy -0.675 eV/atom

---

# ECuPb in P6_3mc (No. 186): E = Ce, Sm, Gd, Tb, Dy, Ho, Er, Tm and Lu (±1.2 kcal/mol per atom)

- CeCuPb: a 4.614 Å, c 7.817 Å, volume per formula unit 72.1 Å³, E–Cu distance 3.12 Å, energy of formation -41 kcal/mol
- SmCuPb: a 4.574 Å, c 7.456 Å, volume per formula unit 67.5 Å³, E–Cu distance 3.00 Å, energy of formation -41 kcal/mol
- GdCuPb: a 4.560 Å, c 7.344 Å, volume per formula unit 66.1 Å³, E–Cu distance 2.96 Å, energy of formation -40 kcal/mol
- TbCuPb: a 4.545 Å, c 7.297 Å, volume per formula unit 65.3 Å³, E–Cu distance 2.95 Å, energy of formation -40 kcal/mol
- DyCuPb: a 4.531 Å, c 7.279 Å, volume per formula unit 64.7 Å³, E–Cu distance 2.93 Å, energy of formation -40 kcal/mol
- HoCuPb: a 4.521 Å, c 7.250 Å, volume per formula unit 64.2 Å³, E–Cu distance 2.92 Å, energy of formation -40 kcal/mol
- ErCuPb: a 4.510 Å, c 7.228 Å, volume per formula unit 63.7 Å³, E–Cu distance 2.91 Å, energy of formation -39 kcal/mol
- TmCuPb: a 4.504 Å, c 7.210 Å, volume per formula unit 63.3 Å³, E–Cu distance 2.90 Å, energy of formation -38 kcal/mol
- LuCuPb: a 4.484 Å, c 7.135 Å, volume per formula unit 62.1 Å³, E–Cu distance 2.87 Å, energy of formation -35 kcal/mol

---

# JCuSb2 in P4/nmm (No. 129): J = Ce, Pr, Nd and Dy (±5 kJ/mol per atom)

{"compound": "CeCuSb2", "a (Å)": "4.313", "c (Å)": "10.094", "volume per formula unit (Å³)": "93.9", "energy of formation (kJ/mol)": "-336"}
{"compound": "PrCuSb2", "a (Å)": "4.300", "c (Å)": "10.099", "volume per formula unit (Å³)": "93.4", "energy of formation (kJ/mol)": "-336"}
{"compound": "NdCuSb2", "a (Å)": "4.288", "c (Å)": "10.052", "volume per formula unit (Å³)": "92.4", "energy of formation (kJ/mol)": "-332"}
{"compound": "DyCuSb2", "a (Å)": "4.240", "c (Å)": "9.812", "volume per formula unit (Å³)": "88.2", "energy of formation (kJ/mol)": "-302"}

---

# RCuSn in P6_3mc (No. 186): R = Nd, Sm, Gd, Tb, Dy, Ho, Er, Tm and Lu

- NdCuSn: a 4.544 Å, c 7.533 Å, R–Cu distance 3.02 Å, formation energy from the elements −212 kJ/mol
- SmCuSn: a 4.521 Å, c 7.421 Å, R–Cu distance 2.98 Å, formation energy from the elements −211 kJ/mol
- GdCuSn: a 4.510 Å, c 7.315 Å, R–Cu distance 2.94 Å, formation energy from the elements −209 kJ/mol
- TbCuSn: a 4.494 Å, c 7.255 Å, R–Cu distance 2.93 Å, formation energy from the elements −211 kJ/mol
- DyCuSn: a 4.482 Å, c 7.217 Å, R–Cu distance 2.91 Å, formation energy from the elements −212 kJ/mol
- HoCuSn: a 4.471 Å, c 7.188 Å, R–Cu distance 2.90 Å, formation energy from the elements −212 kJ/mol
- ErCuSn: a 4.459 Å, c 7.159 Å, R–Cu distance 2.88 Å, formation energy from the elements −211 kJ/mol
- TmCuSn: a 4.453 Å, c 7.133 Å, R–Cu distance 2.88 Å, formation energy from the elements −207 kJ/mol
- LuCuSn: a 4.437 Å, c 7.058 Å, R–Cu distance 2.85 Å, formation energy from the elements −195 kJ/mol

---

# JCuSn in P6_3/mmc (No. 194): J = La, Ce, Pr and Nd (±0.05 eV per atom)

| compound | a (Å) | c (Å) | volume per formula unit (Å³) | energy of formation (eV per formula unit) |
| --- | --- | --- | --- | --- |
| LaCuSn | 4.549 | 8.191 | 73.4 | -2.12 |
| CeCuSn | 4.533 | 7.990 | 71.1 | -2.09 |
| PrCuSn | 4.516 | 7.881 | 69.6 | -2.15 |
| NdCuSn | 4.507 | 7.790 | 68.5 | -2.15 |